Reactions of solids, 0 K (calculated, machine-learned potential)

3 Rb2Te + 2 LaBr3 -> 6 RbBr + La2Te3
Formation energies (kJ/mol): Rb2Te -339.5; LaBr3 -885.0; RbBr -388.6; La2Te3 -882.2.
ΔE = 6×(-388.6) + 1×(-882.2) − 3×(-339.5) − 2×(-885.0) ≈ -425 ± 50 kJ/mol

Sc2Se3 + Gd2S3 -> Sc2S3 + Gd2Se3
Formation energies (kJ/mol): Sc2Se3 -950; Gd2S3 -1155; Sc2S3 -1068; Gd2Se3 -1044.
ΔE = 1×(-1068) + 1×(-1044) − 1×(-950) − 1×(-1155) = -7 ± 30 kJ/mol

Be3N2 + Ga2S3 -> 3 BeS + 2 GaN
Formation energies (kJ/mol): Be3N2 -600.99; Ga2S3 -418.42; BeS -257.69; GaN -131.86.
ΔE = 3×(-257.69) + 2×(-131.86) − 1×(-600.99) − 1×(-418.42) ≈ -17 ± 30 kJ/mol